## CaMg14Cu polymorphs (computed, machine-learned potential, ±10 kJ/mol)

A) Amm2, 365.3 Å³ per formula unit, relative energy 0.0 kJ/mol
   Ca: 2 Cu at 3.16 Å, 10 Mg at 3.19–3.26 Å
   Mg: 8 to 12 Mg at 3.00–3.43 Å, 0 to 1 Cu at 2.82–3.09 Å, 0 to 2 Ca at 3.19–3.26 Å
   Cu: 8 Mg at 2.82–3.09 Å, 2 Ca at 3.16 Å
B) P-6m2, 365.5 Å³ per formula unit, relative energy 12.2 kJ/mol
   Ca: 12 Mg at 3.21–3.29 Å
   Mg: 10 to 12 Mg at 3.04–3.32 Å, 0 to 2 Ca at 3.21–3.29 Å, 0 to 2 Cu at 2.99–3.21 Å
   Cu: 12 Mg at 2.99–3.21 Å

* * *

## Lowest-energy products of mixtures of solids, 0 K

CaF2 + Ti: no products of lower energy found
BeBr2 + BaBr2: no products of lower energy found
PrBr3 + TiBr4: no products of lower energy found

* * *

## CaMF5 (C2/c), M = Ti, V, Cr, Mn, Fe, Co, Ni and Cu (±0.7 kcal/mol per atom)

compound  a (Å)  b (Å)  c (Å)  β (°)  M–F distance (Å)  formation energy (kcal/mol)
CaTiF5    9.051  6.582  7.657  114.9  1.89              -627
CaVF5     9.008  6.439  7.646  115.2  1.88              -587
CaCrF5    8.937  6.437  7.505  114.9  1.86              -569
CaMnF5    8.976  6.341  7.843  116.1  1.82              -547
CaFeF5    8.993  6.458  7.611  115.2  1.87              -531
CaCoF5    8.930  6.452  7.549  115.1  1.82              -485
CaNiF5    8.834  6.189  7.676  115.9  1.77              -458
CaCuF5    8.864  6.358  7.424  114.9  1.83              -422

* * *

## Crystal structures (±0.03 eV/atom)

### Na13Ca7S12O48F3
Space group Pm (No. 6), 83 atoms in the conventional cell
Cell: a = 9.330 Å, b = 6.844 Å, c = 16.205 Å, β = 90.10 °
Na: neighbours 6 to 9 O at 2.25–2.93 Å, 0 to 1 F at 2.36–2.39 Å
Ca: neighbours 1 F at 2.22–2.29 Å, 6 to 8 O at 2.32–3.10 Å
S: neighbours 4 O at 1.45–1.48 Å
O: neighbours 1 S at 1.45–1.48 Å, 1 to 3 Na at 2.25–2.93 Å, 0 to 2 Ca at 2.32–3.10 Å
F: neighbours 2 to 3 Ca at 2.22–2.29 Å, 0 to 1 Na at 2.36–2.39 Å
Volume 1034.7 Å³ per formula unit, formation energy -2.368 eV/atom

### NaCa2Si4O10F
Space group P-1 (No. 2), 72 atoms in the conventional cell
Cell: a = 6.957 Å, b = 7.709 Å, c = 18.871 Å, α = 85.33 °, β = 89.30 °, γ = 63.29 °
Na ×2 at 0.1459 0.7390 0.5117
Na ×2 at 0.1407 0.2443 0.0058
Ca ×2 at 0.4942 0.4991 0.2811
Ca ×2 at 0.4753 0.0490 0.2212
Ca ×2 at 0.9943 0.5058 0.2851
Ca ×2 at 0.9786 0.0464 0.2161
Si ×2 at 0.2343 0.4805 0.1198
Si ×2 at 0.2048 0.0160 0.3796
Si ×2 at 0.7669 0.0115 0.3773
Si ×2 at 0.6588 0.1900 0.0688
Si ×2 at 0.3402 0.8307 0.0894
Si ×2 at 0.7938 0.4769 0.1184
Si ×2 at 0.3394 0.3362 0.5899
Si ×2 at 0.3454 0.2927 0.4312
O ×2 at 0.2122 0.2080 0.6124
O ×2 at 0.2922 0.3938 0.1999
O ×2 at 0.8112 0.3936 0.1986
O ×2 at 0.5963 0.2003 0.6033
O ×2 at 0.0028 0.5045 0.0900
O ×2 at 0.2780 0.4369 0.3625
O ×2 at 0.2164 0.1592 0.4370
O ×2 at 0.2177 0.6960 0.1040
O ×2 at 0.6028 0.1429 0.4358
O ×2 at 0.7266 0.0448 0.1377
O ×2 at 0.2559 0.0072 0.1374
O ×2 at 0.2924 0.9170 0.0053
O ×2 at 0.9978 0.9859 0.4076
O ×2 at 0.5973 0.6905 0.0975
O ×2 at 0.7013 0.1098 0.2985
O ×2 at 0.4002 0.3366 0.0643
O ×2 at 0.2493 0.5295 0.6295
O ×2 at 0.7861 0.3253 0.0636
O ×2 at 0.2978 0.4026 0.5044
O ×2 at 0.1875 0.1054 0.3000
F ×2 at 0.3751 0.2644 0.7442
F ×2 at 0.1262 0.7391 0.2610
Volume 225.2 Å³ per formula unit, formation energy -3.295 eV/atom

### NaCa2SiO4F
Space group P1 (No. 1), 36 atoms in the conventional cell
Cell: a = 7.306 Å, b = 7.653 Å, c = 9.223 Å, α = 85.14 °, β = 81.56 °, γ = 89.73 °
Na ×1 at 0.4015 0.8102 0.5412
Na ×1 at 0.5626 0.0275 0.9754
Na ×1 at 0.1207 0.5525 0.4772
Na ×1 at 0.0165 0.0371 0.0731
Ca ×1 at 0.0845 0.0316 0.4661
Ca ×1 at 0.7090 0.5001 0.5677
Ca ×1 at 0.0006 0.4396 0.0643
Ca ×1 at 0.2503 0.3012 0.7291
Ca ×1 at 0.7312 0.7216 0.1844
Ca ×1 at 0.5272 0.5608 0.9136
Ca ×1 at 0.6719 0.2021 0.3341
Ca ×1 at 0.0582 0.7489 0.8401
Si ×1 at 0.2807 0.2994 0.2542
Si ×1 at 0.8419 0.2132 0.7670
Si ×1 at 0.2549 0.7291 0.1933
Si ×1 at 0.7641 0.8661 0.6429
O ×1 at 0.6367 0.3016 0.7823
O ×1 at 0.8050 0.9958 0.7707
O ×1 at 0.9633 0.2281 0.8972
O ×1 at 0.9652 0.2905 0.6122
O ×1 at 0.2319 0.5113 0.8788
O ×1 at 0.3559 0.2157 0.3969
O ×1 at 0.2483 0.5079 0.2373
O ×1 at 0.0957 0.2037 0.2299
O ×1 at 0.9476 0.7456 0.6121
O ×1 at 0.8053 0.6185 0.9699
O ×1 at 0.7496 0.9885 0.4929
O ×1 at 0.7686 0.4764 0.3259
O ×1 at 0.5907 0.7398 0.6972
O ×1 at 0.0756 0.7624 0.1105
O ×1 at 0.2418 0.8131 0.3482
O ×1 at 0.4478 0.7686 0.0878
F ×1 at 0.7270 0.0196 0.1604
F ×1 at 0.3940 0.5052 0.5617
F ×1 at 0.4477 0.2729 0.1160
F ×1 at 0.2265 0.9939 0.6883
Volume 127.1 Å³ per formula unit, formation energy -3.121 eV/atom

### NaCa2TiSi2O8F
Space group P1 (No. 1), 60 atoms in the conventional cell
Cell: a = 5.733 Å, b = 7.477 Å, c = 19.214 Å, α = 78.86 °, β = 89.84 °, γ = 89.92 °
Na ×1 at 0.2726 0.0106 0.5061
Na ×1 at 0.9749 0.9969 0.0038
Na ×1 at 0.9758 0.4992 0.0052
Na ×1 at 0.2701 0.4802 0.5107
Ca ×1 at 0.0739 0.6600 0.6730
Ca ×1 at 0.4828 0.3404 0.3241
Ca ×1 at 0.7735 0.3361 0.8250
Ca ×1 at 0.4885 0.8398 0.3203
Ca ×1 at 0.1939 0.1637 0.1790
Ca ×1 at 0.7680 0.8413 0.8217
Ca ×1 at 0.1877 0.6616 0.1762
Ca ×1 at 0.0391 0.1607 0.6758
Ti ×1 at 0.7432 0.7451 0.5184
Ti ×1 at 0.5255 0.7398 0.0234
Ti ×1 at 0.4042 0.2631 0.9740
Ti ×1 at 0.8306 0.2671 0.4732
Si ×1 at 0.2758 0.0567 0.8476
Si ×1 at 0.5574 0.8952 0.6514
Si ×1 at 0.6916 0.9453 0.1509
Si ×1 at 0.6899 0.4064 0.1502
Si ×1 at 0.9772 0.0593 0.3467
Si ×1 at 0.9785 0.5968 0.3477
Si ×1 at 0.5620 0.4504 0.6489
Si ×1 at 0.2764 0.5949 0.8467
O ×1 at 0.7038 0.2744 0.9528
O ×1 at 0.7368 0.0959 0.3077
O ×1 at 0.6574 0.5195 0.0713
O ×1 at 0.6644 0.7801 0.9402
O ×1 at 0.6650 0.9076 0.0723
O ×1 at 0.2253 0.7287 0.0452
O ×1 at 0.3047 0.3839 0.6639
O ×1 at 0.0487 0.5939 0.7994
O ×1 at 0.5306 0.2761 0.4518
O ×1 at 0.6124 0.5220 0.5662
O ×1 at 0.5987 0.9122 0.5681
O ×1 at 0.3033 0.9411 0.6724
O ×1 at 0.0388 0.1029 0.8052
O ×1 at 0.9890 0.4833 0.4273
O ×1 at 0.7869 0.9059 0.6959
O ×1 at 0.2598 0.0911 0.9270
O ×1 at 0.4611 0.9022 0.1966
O ×1 at 0.2483 0.4755 0.9245
O ×1 at 0.5214 0.0932 0.8119
O ×1 at 0.7350 0.5963 0.3109
O ×1 at 0.9453 0.9091 0.1814
O ×1 at 0.0411 0.7319 0.5463
O ×1 at 0.7854 0.3929 0.6960
O ×1 at 0.9465 0.4145 0.1778
O ×1 at 0.6108 0.7889 0.4355
O ×1 at 0.9838 0.0972 0.4258
O ×1 at 0.2145 0.5918 0.3044
O ×1 at 0.9542 0.2198 0.5573
O ×1 at 0.4635 0.4031 0.1976
O ×1 at 0.5265 0.5942 0.8137
O ×1 at 0.2167 0.1063 0.3051
O ×1 at 0.2702 0.2223 0.0579
F ×1 at 0.6922 0.1849 0.1307
F ×1 at 0.0178 0.8196 0.3654
F ×1 at 0.2406 0.8147 0.8663
F ×1 at 0.5137 0.6596 0.6742
Volume 202.0 Å³ per formula unit, formation energy -3.115 eV/atom

### Na2Ca5TiSi4O16F2
Space group P1 (No. 1), 30 atoms in the conventional cell
Cell: a = 5.719 Å, b = 7.324 Å, c = 9.695 Å, α = 101.32 °, β = 102.26 °, γ = 90.03 °
Na ×1 at 0.9984 0.5022 0.0028
Na ×1 at 0.7992 0.5978 0.3576
Ca ×1 at 0.5222 0.7604 0.0285
Ca ×1 at 0.4843 0.2425 0.9695
Ca ×1 at 0.8059 0.0743 0.3714
Ca ×1 at 0.2139 0.9028 0.6401
Ca ×1 at 0.1859 0.4167 0.6400
Ti ×1 at 0.0143 0.9879 0.9810
Si ×1 at 0.2394 0.3519 0.2824
Si ×1 at 0.7335 0.6499 0.7071
Si ×1 at 0.2468 0.7866 0.2748
Si ×1 at 0.7484 0.2233 0.7326
O ×1 at 0.7786 0.0341 0.1198
O ×1 at 0.2639 0.9543 0.8986
O ×1 at 0.5239 0.8325 0.2856
O ×1 at 0.4646 0.1784 0.7017
O ×1 at 0.5302 0.3247 0.3479
O ×1 at 0.4560 0.6470 0.6328
O ×1 at 0.2045 0.5577 0.2453
O ×1 at 0.7956 0.4507 0.7620
O ×1 at 0.1027 0.8245 0.1153
O ×1 at 0.8559 0.1854 0.8960
O ×1 at 0.1128 0.8774 0.3970
O ×1 at 0.9072 0.1366 0.6204
O ×1 at 0.2318 0.2126 0.1297
O ×1 at 0.7853 0.8003 0.8626
O ×1 at 0.0791 0.3202 0.3903
O ×1 at 0.9252 0.6696 0.6120
F ×1 at 0.6888 0.5036 0.1018
F ×1 at 0.3017 0.4940 0.8932
Volume 388.7 Å³ per formula unit, formation energy -3.144 eV/atom

### Na2Ca5TiSi4O16F2
Space group P1 (No. 1), 30 atoms in the conventional cell
Cell: a = 5.706 Å, b = 7.372 Å, c = 9.678 Å, α = 78.69 °, β = 78.03 °, γ = 89.78 °
Na ×1 at 0.4305 0.3958 0.4050
Na ×1 at 0.9330 0.1638 0.3879
Ca ×1 at 0.1545 0.5812 0.7468
Ca ×1 at 0.4409 0.9124 0.3790
Ca ×1 at 0.7210 0.7639 0.0105
Ca ×1 at 0.7305 0.2542 0.0231
Ca ×1 at 0.1484 0.0775 0.7442
Ti ×1 at 0.9558 0.6708 0.4074
Si ×1 at 0.6829 0.3186 0.6657
Si ×1 at 0.1773 0.4460 0.1045
Si ×1 at 0.1869 0.0162 0.1007
Si ×1 at 0.6817 0.8858 0.6667
O ×1 at 0.0015 0.5241 0.0015
O ×1 at 0.8699 0.8131 0.7655
O ×1 at 0.4061 0.8317 0.7340
O ×1 at 0.4680 0.0055 0.0401
O ×1 at 0.1371 0.2225 0.1435
O ×1 at 0.1115 0.8820 0.2602
O ×1 at 0.4567 0.5068 0.0574
O ×1 at 0.7546 0.8340 0.5060
O ×1 at 0.4040 0.3363 0.7296
O ×1 at 0.0064 0.0010 0.9959
O ×1 at 0.7135 0.7147 0.2615
O ×1 at 0.1968 0.6497 0.4939
O ×1 at 0.1270 0.4991 0.2659
O ×1 at 0.8634 0.3361 0.7708
O ×1 at 0.7654 0.4520 0.5037
O ×1 at 0.7224 0.1125 0.6242
F ×1 at 0.6333 0.1867 0.2703
F ×1 at 0.2382 0.1186 0.4981
Volume 390.2 Å³ per formula unit, formation energy -3.156 eV/atom

* * *

## Lowest-energy products of mixtures of solids, 0 K

CaF2 + Co: no products of lower energy found

2 CuSe + SnSe ⟶ Cu2SnSe3
Formation energies (kJ/mol): CuSe -41.8; SnSe -95.6; Cu2SnSe3 -230.8.
ΔE = 1×(-230.8) − 2×(-41.8) − 1×(-95.6) ≈ -52 ± 17 kJ/mol

NdBr3 + RuBr3: no products of lower energy found

* * *

## Solid-state reactions, energies at 0 K

2 CaF2 + HfI4 ⟶ 2 CaI2 + HfF4   -0.56 ± 0.08 eV
Na2Se + MgBr2 ⟶ 2 NaBr + MgSe   -1.29 ± 0.18 eV
Cs2Te + MgCl2 ⟶ 2 CsCl + MgTe   -1.01 ± 0.18 eV
3 Na2S + 2 YCl3 ⟶ 6 NaCl + Y2S3   -5.20 ± 0.4 eV
3 MgSe + 2 GdN ⟶ Mg3N2 + Gd2Se3   0.77 ± 0.3 eV
2 AlBr3 + Ga2Se3 ⟶ Al2Se3 + 2 GaBr3   1.01 ± 0.4 eV

* * *

## Lowest-energy products of mixtures of solids, 0 K

CaF2 + EuF2: no products of lower energy found

Sb2O3 + Ga2O3: no products of lower energy found

* * *

## Crystal structures (±0.05 eV per atom)

### CaFe6O4F8
Space group P1 (No. 1), 19 atoms in the conventional cell
Cell: a = 5.699 Å, b = 5.839 Å, c = 7.838 Å, α = 102.69 °, β = 97.68 °, γ = 111.83 °
Ca ×1 at 0.9440 0.4366 0.1062; neighbours 4 F at 2.15–2.37 Å, 3 O at 2.34–2.45 Å
Fe ×1 at 0.5170 0.5451 0.1933; neighbours 1 F at 1.95 Å, 3 O at 1.98–2.06 Å
Fe ×1 at 0.3828 0.0889 0.3447; neighbours 1 O at 1.93 Å, 5 F at 2.00–2.20 Å
Fe ×1 at 0.7036 0.0036 0.6520; neighbours 1 O at 1.95 Å, 5 F at 2.02–2.16 Å
Fe ×1 at 0.3560 0.4182 0.8079; neighbours 3 O at 1.92–1.95 Å, 2 F at 1.93–2.13 Å
Fe ×1 at 0.9999 0.5149 0.5154; neighbours 2 O at 1.86–1.91 Å, 4 F at 2.00–2.13 Å
Fe ×1 at 0.9764 0.9143 0.9586; neighbours 2 O at 1.96–1.99 Å, 3 F at 2.06–2.11 Å
O ×1 at 0.0028 0.3213 0.6750; neighbours 3 Fe at 1.86–1.95 Å
O ×1 at 0.6862 0.3718 0.3313; neighbours 3 Fe at 1.91–2.01 Å, 1 Ca at 2.45 Å
O ×1 at 0.2330 0.2733 0.9925; neighbours 3 Fe at 1.92–1.99 Å, 1 Ca at 2.37 Å
O ×1 at 0.6858 0.6191 0.9832; neighbours 3 Fe at 1.94–2.06 Å, 1 Ca at 2.34 Å
F ×1 at 0.1081 0.7781 0.3758; neighbours 2 Fe at 2.00–2.04 Å, 1 Ca at 2.36 Å
F ×1 at 0.3942 0.6789 0.6506; neighbours 3 Fe at 2.05–2.13 Å
F ×1 at 0.9280 0.7820 0.6799; neighbours 3 Fe at 2.00–2.15 Å
F ×1 at 0.2475 0.8079 0.0787; neighbours 2 Fe at 2.06–2.18 Å, 1 Ca at 2.29 Å
F ×1 at 0.6098 0.8719 0.3744; neighbours 3 Fe at 1.95–2.15 Å
F ×1 at 0.6986 0.0667 0.9147; neighbours 2 Fe at 2.02–2.11 Å, 1 Ca at 2.15 Å
F ×1 at 0.4534 0.2023 0.6339; neighbours 3 Fe at 1.93–2.16 Å
F ×1 at 0.1564 0.3218 0.3318; neighbours 2 Fe at 2.13–2.20 Å, 1 Ca at 2.37 Å
Volume 229.4 Å³ per formula unit, formation energy -43.32 eV per formula unit

### CaHF
Space group F-43m (No. 216), 12 atoms in the conventional cell
Cell: a = 5.414 Å
Ca ×4 at 0.5000 0.5000 0.0000; neighbours 4 F at 2.34 Å, 4 H at 2.34 Å
H ×4 at 0.2500 0.2500 0.2500; neighbours 4 Ca at 2.34 Å
F ×4 at 0.2500 0.7500 0.2500; neighbours 4 Ca at 2.34 Å
Volume 39.7 Å³ per formula unit, formation energy -7.26 eV per formula unit
Same arrangement of atoms: PrOF

### CaH2F4
Space group Fddd (No. 70), 56 atoms in the conventional cell, origin choice 2
Cell: a = 5.532 Å, b = 10.059 Å, c = 10.526 Å
Ca ×8 at 0.3750 0.8750 0.8750; neighbours 8 F at 2.34–2.35 Å
H ×16 at 0.1250 0.6250 0.7454
F ×32 at 0.2868 0.6936 0.7440; neighbours 2 Ca at 2.34–2.35 Å
Volume 73.2 Å³ per formula unit, formation energy -19.65 eV per formula unit

### CaIrH4O2F6
Space group P2_1/c (No. 14), 56 atoms in the conventional cell
Cell: a = 5.847 Å, b = 9.426 Å, c = 11.563 Å, β = 110.59 °
Ca ×4 at 0.7134 0.6817 0.5482; neighbours 5 F at 2.29–2.39 Å, 3 O at 2.46–2.57 Å
H ×4 at 0.9855 0.8558 0.4165; neighbours 1 O at 0.97 Å
H ×4 at 0.1506 0.8516 0.5548; neighbours 1 O at 0.97 Å
H ×4 at 0.1819 0.6416 0.4348; neighbours 1 O at 0.97 Å
H ×4 at 0.2692 0.5939 0.3290; neighbours 1 O at 0.97 Å
Ir ×4 at 0.6378 0.0390 0.7333; neighbours 6 F at 1.91–1.96 Å
O ×4 at 0.0343 0.7962 0.4891; neighbours 2 H at 0.97 Å, 1 Ca at 2.46 Å
O ×4 at 0.2970 0.5791 0.4161; neighbours 2 H at 0.97 Å, 2 Ca at 2.50–2.57 Å
F ×4 at 0.9458 0.1447 0.7785; neighbours 1 Ir at 1.96 Å, 1 Ca at 2.30 Å
F ×4 at 0.7765 0.9050 0.6518; neighbours 1 Ir at 1.92 Å, 1 Ca at 2.39 Å
F ×4 at 0.3239 0.9420 0.6867; neighbours 1 Ir at 1.95 Å
F ×4 at 0.5030 0.1705 0.8199; neighbours 1 Ir at 1.93 Å, 1 Ca at 2.30 Å
F ×4 at 0.7679 0.9307 0.8831; neighbours 1 Ir at 1.92 Å, 1 Ca at 2.30 Å
F ×4 at 0.5117 0.1488 0.5851; neighbours 1 Ir at 1.91 Å, 1 Ca at 2.29 Å
Volume 149.2 Å³ per formula unit, formation energy -27.46 eV per formula unit